## Crystal structures (calculated, ±5 kJ/mol per atom)

FeH4
Space group P2_1 (No. 4), 10 atoms in the conventional cell
Cell: a = 3.025 Å, b = 4.109 Å, c = 4.088 Å, β = 90.86 °
Fe ×2; neighbours 8 H at 1.59–1.64 Å
H ×2; neighbours 2 Fe at 1.62–1.64 Å
H ×2; neighbours 2 Fe at 1.62 Å
H ×2; neighbours 2 Fe at 1.59 Å
H ×2; neighbours 2 Fe at 1.61–1.63 Å
Volume 25.4 Å³ per formula unit, formation energy 198 kJ/mol

GeF2
Space group P2_12_12_1 (No. 19), 12 atoms in the conventional cell
Cell: a = 4.587 Å, b = 5.125 Å, c = 8.135 Å
Ge ×4; neighbours 3 F at 1.81–2.07 Å
F ×4; neighbours 2 Ge at 1.90–2.07 Å
F ×4; neighbours 1 Ge at 1.81 Å
Volume 47.8 Å³ per formula unit, formation energy -626 kJ/mol

## Crystal structure (±0.05 eV per atom)

MgH12TeO9
Space group R3 (No. 146), 69 atoms in the conventional cell
Cell: a = 8.969 Å, c = 8.929 Å
Mg ×3 at 0.0000 0.0000 0.9932; neighbours 6 O at 2.06–2.10 Å
Te ×3 at 0.0000 0.0000 0.4616; neighbours 3 O at 1.86 Å
H ×9 at 0.6409 0.7176 0.5441; neighbours 1 O at 0.99 Å
H ×9 at 0.1834 0.0223 0.7448; neighbours 1 O at 0.99 Å
H ×9 at 0.3759 0.2384 0.4972; neighbours 1 O at 0.99 Å
H ×9 at 0.4772 0.4421 0.4851; neighbours 1 O at 0.97 Å
O ×9 at 0.5169 0.6601 0.5190; neighbours 2 H at 0.99 Å, 1 Mg at 2.10 Å
O ×9 at 0.4796 0.3387 0.4559; neighbours 2 H at 0.97 Å, 1 Mg at 2.06 Å
O ×9 at 0.2036 0.0586 0.5628; neighbours 1 Te at 1.86 Å
Volume 207.3 Å³ per formula unit, formation energy -30.21 eV per formula unit
Same arrangement of atoms: MgH12SeO9